# BaH10B2O9 polymorphs (computed, machine-learned potential, ±14 kJ/mol)

A) P2_1/c, 229.1 Å³ per formula unit, energy above the lowest 0.0 kJ/mol
   Ba: 9 O at 2.63–2.96 Å
   B: 3 O at 1.31–1.41 Å
   H: 0 to 1 O at 0.97–1.01 Å
   O: 0 to 2 H at 0.97–1.01 Å, 0 to 2 Ba at 2.63–2.96 Å, 0 to 1 B at 1.31–1.41 Å
B) P1, 233.7 Å³ per formula unit, energy above the lowest 1.1 kJ/mol
   Ba: 8 to 10 O at 2.57–3.63 Å
   B: 3 O at 1.31–1.42 Å
   H: 0 to 1 O at 0.96–1.00 Å
   O: 0 to 2 H at 0.96–1.00 Å, 0 to 2 Ba at 2.57–3.63 Å, 0 to 1 B at 1.31–1.42 Å